# Relaxed crystal structures (calculated, ±0.05 eV per atom)

### Yb5Ir3
Space group P6_3/mcm (No. 193), 16 atoms in the conventional cell
Cell: a = 8.186 Å, c = 6.012 Å
Yb ×4 at 0.3333 0.6667 0.0000
Yb ×6 at 0.7394 0.0000 0.7500
Ir ×6 at 0.3906 0.0000 0.7500
Volume 174.4 Å³ per formula unit, formation energy −3.42 eV per formula unit
Same arrangement of atoms: Lu5Ir3

### Sr2InWO6
Space group Fm-3m (No. 225), 40 atoms in the conventional cell
Cell: a = 8.094 Å
Sr ×8 at 0.2500 0.7500 0.7500
In ×4 at 0.0000 0.0000 0.0000
W ×4 at 0.5000 0.5000 0.5000
O ×24 at 0.2589 0.0000 0.0000
Volume 132.6 Å³ per formula unit, formation energy −25.89 eV per formula unit
Same arrangement of atoms: Rb2AgScF6, Cs2HgYF6, Cs2NaMoBr6, Ba2HoTaO6

### Eu5Ga9
Space group Cmcm (No. 63), 56 atoms in the conventional cell
Cell: a = 4.562 Å, b = 10.826 Å, c = 25.911 Å
Eu ×8 at 0.5000 0.1487 0.0415
Eu ×8 at 0.0000 0.1590 0.8327
Eu ×4 at 0.0000 0.1260 0.2500
Ga ×8 at 0.5000 0.0425 0.1609
Ga ×8 at 0.0000 0.0489 0.9529
Ga ×8 at 0.0000 0.1320 0.1231
Ga ×8 at 0.5000 0.1389 0.9158
Ga ×4 at 0.5000 0.0800 0.7500
Volume 319.9 Å³ per formula unit, formation energy −8.47 eV per formula unit